Crystal structures of TcBr3 (computed, ±0.6 kcal/mol)

1) Pmmn, 105.2 Å³ per formula unit, relative energy 0.0 kcal/mol
   Tc: 6 Br at 2.50–2.55 Å, 1 Tc at 2.62 Å
   Br: 2 Tc at 2.50 Å
   Br: 2 Tc at 2.55 Å
   Br: 2 Tc at 2.55 Å
   Br: 2 Tc at 2.50 Å
2) P6_3/mcm, 106.1 Å³ per formula unit, relative energy 0.5 kcal/mol
   Tc: 6 Br at 2.52 Å
   Br: 2 Tc at 2.52 Å

---

Crystal structures of TcC (±0.3 kcal/mol)

a) R3m, 22.3 Å³ per formula unit, energy above the lowest 0.0 kcal/mol
   Tc: 4 C at 1.97–2.11 Å, 12 Tc at 2.96–3.42 Å
   C: 4 Tc at 1.97–2.11 Å
b) Fm-3m, 19.9 Å³ per formula unit, energy above the lowest 5.8 kcal/mol
   Tc: 6 C at 2.15 Å, 12 Tc at 3.04 Å
   C: 6 Tc at 2.15 Å